# Crystal structure (computed, ±0.05 eV/atom)

### Ba3Nb2N4
Space group C2/c (No. 15), 36 atoms in the conventional cell
Cell: a = 17.607 Å, b = 8.499 Å, c = 6.195 Å, β = 109.56 °
Ba ×8; neighbours 5 N at 2.70–3.49 Å
Ba ×4; neighbours 2 N at 2.91 Å
Nb ×8; neighbours 4 N at 1.95–2.06 Å, 1 Nb at 2.80 Å
N ×8; neighbours 2 Nb at 2.04–2.06 Å, 4 Ba at 2.79–3.49 Å
N ×8; neighbours 2 Nb at 1.95–1.97 Å, 2 Ba at 2.70–2.86 Å
Volume 218.4 Å³ per formula unit, formation energy -0.812 eV/atom